## Crystal structures (calculated, machine-learned potential, ±0.05 eV per atom)

### Li3VS3
Space group R-3c (No. 167), 42 atoms in the conventional cell
Cell: a = 11.117 Å, c = 6.001 Å
Li ×18 at 0.2169 0.8835 0.5833; neighbours 4 S at 2.38–2.55 Å
V ×6 at 0.3333 0.6667 0.1667; neighbours 6 S at 2.46 Å
S ×18 at 0.4910 0.1577 0.5833; neighbours 4 Li at 2.38–2.55 Å, 2 V at 2.46 Å
Volume 107.1 Å³ per formula unit, formation energy -9.23 eV per formula unit

---

### SrCoLaO4
Space group Cmcm (No. 63), 28 atoms in the conventional cell
Cell: a = 5.347 Å, b = 12.256 Å, c = 5.357 Å
Sr ×4 at 0.5000 0.8931 0.7500; neighbours 9 O at 2.45–2.69 Å
La ×4 at 0.0000 0.8853 0.2500; neighbours 9 O at 2.43–2.71 Å
Co ×4 at 0.0000 0.7502 0.7500; neighbours 6 O at 1.89–2.04 Å
O ×4 at 0.5000 0.5836 0.2500; neighbours 1 Co at 2.04 Å, 3 La at 2.43–2.71 Å, 2 Sr at 2.69 Å
O ×4 at 0.0000 0.5927 0.7500; neighbours 1 Co at 1.93 Å, 3 Sr at 2.45–2.68 Å, 2 La at 2.69 Å
O ×8 at 0.7500 0.7500 0.0000; neighbours 2 Co at 1.89 Å, 2 La at 2.52 Å, 2 Sr at 2.58 Å
Volume 87.8 Å³ per formula unit, formation energy -19.14 eV per formula unit

---

### Mg14FeNi
Space group Pm (No. 6), 16 atoms in the conventional cell
Cell: a = 6.185 Å, b = 9.823 Å, c = 6.238 Å, β = 119.29 °
Mg ×1 at 0.3351 0.0000 0.1624; neighbours 12 Mg at 3.04–3.36 Å
Mg ×1 at 0.8343 0.0000 0.6623; neighbours 12 Mg at 3.06–3.33 Å
Mg ×1 at 0.3567 0.5000 0.6355; neighbours 1 Ni at 2.93 Å, 8 Mg at 2.97–3.15 Å, 2 Fe at 2.99–3.31 Å
Mg ×1 at 0.3340 0.0000 0.6676; neighbours 12 Mg at 3.07–3.23 Å
Mg ×1 at 0.8409 0.5000 0.1495; neighbours 1 Ni at 2.72 Å, 2 Fe at 2.79–3.40 Å, 8 Mg at 2.92–3.15 Å
Mg ×1 at 0.8294 0.0000 0.1692; neighbours 12 Mg at 3.04–3.44 Å
Mg ×2 at 0.1643 0.2730 0.8326; neighbours 1 Fe at 2.74 Å, 1 Ni at 2.75 Å, 10 Mg at 3.05–3.23 Å
Mg ×2 at 0.6571 0.2915 0.3526; neighbours 1 Ni at 2.90 Å, 1 Fe at 2.91 Å, 10 Mg at 2.92–3.44 Å
Mg ×2 at 0.1641 0.2524 0.3271; neighbours 11 Mg at 2.97–3.24 Å, 1 Fe at 2.98 Å
Mg ×2 at 0.6754 0.2557 0.8385; neighbours 1 Ni at 2.91 Å, 11 Mg at 2.94–3.28 Å
Fe ×1 at 0.2782 0.5000 0.1235; neighbours 1 Ni at 2.52 Å, 10 Mg at 2.74–3.40 Å
Ni ×1 at 0.8694 0.5000 0.7286; neighbours 1 Fe at 2.52 Å, 8 Mg at 2.72–2.93 Å
Volume 330.5 Å³ per formula unit, formation energy 1.27 eV per formula unit